Relaxed crystal structures (computed, ±1.2 kcal/mol per atom)

### K2Rh2H14N12O17
Space group P1 (No. 1), 94 atoms in the conventional cell
Cell: a = 7.375 Å, b = 8.759 Å, c = 16.075 Å, α = 91.07 °, β = 96.18 °, γ = 107.44 °
K: neighbours 10 to 11 O at 2.61–3.40 Å
H: neighbours 0 to 1 N at 1.02 Å, 0 to 1 O at 0.96 Å
Rh: neighbours 6 N at 2.02–2.08 Å
N: neighbours 0 to 2 O at 1.23–1.25 Å, 1 Rh at 2.02–2.08 Å, 0 to 3 H at 1.02 Å
O: neighbours 0 to 1 N at 1.23–1.25 Å, 0 to 3 K at 2.61–3.40 Å, 0 to 2 H at 0.96 Å
Volume 491.7 Å³ per formula unit, formation energy -612 kcal/mol

### KH28N7S4O16
Space group P1 (No. 1), 56 atoms in the conventional cell
Cell: a = 8.342 Å, b = 8.424 Å, c = 9.399 Å, α = 73.87 °, β = 84.34 °, γ = 88.18 °
K ×1 at 0.5650 0.6853 0.8927; neighbours 6 O at 2.64–3.55 Å, 1 N at 2.74 Å, 1 H at 2.85 Å
H ×1 at 0.2601 0.7000 0.0535; neighbours 1 K at 2.85 Å
H ×1 at 0.9125 0.1837 0.1596; neighbours 1 S at 1.34 Å
H ×1 at 0.9110 0.1198 0.6247; neighbours 1 O at 0.98 Å
H ×1 at 0.2944 0.6829 0.1266
H ×1 at 0.2518 0.9030 0.2736; neighbours 1 O at 1.01 Å
H ×1 at 0.0952 0.9352 0.8492
H ×1 at 0.7462 0.3652 0.8493
H ×1 at 0.7007 0.0837 0.5181; neighbours 1 O at 0.97 Å
H ×1 at 0.9416 0.5994 0.8223; neighbours 1 O at 0.99 Å
H ×1 at 0.2892 0.3696 0.7447; neighbours 1 S at 1.36 Å
H ×1 at 0.6108 0.9551 0.4622; neighbours 1 O at 0.98 Å
H ×1 at 0.8938 0.7846 0.7947; neighbours 1 O at 0.96 Å
H ×1 at 0.6024 0.2082 0.3044; neighbours 1 O at 1.01 Å
H ×1 at 0.8077 0.6779 0.5088; neighbours 1 N at 1.02 Å
H ×1 at 0.0738 0.0437 0.0905; neighbours 1 S at 1.34 Å
H ×1 at 0.4454 0.7185 0.5936; neighbours 1 O at 0.99 Å
H ×1 at 0.5367 0.4341 0.5398
H ×1 at 0.0832 0.8067 0.5745; neighbours 1 S at 1.35 Å
H ×1 at 0.5629 0.3481 0.5755
H ×1 at 0.0703 0.4482 0.1804; neighbours 1 O at 0.99 Å
H ×1 at 0.4714 0.7514 0.4243; neighbours 1 O at 0.96 Å
H ×1 at 0.3113 0.3652 0.0485; neighbours 1 O at 0.98 Å
H ×1 at 0.0582 0.3250 0.9288; neighbours 1 N at 1.02 Å
H ×1 at 0.8808 0.8536 0.3972; neighbours 1 N at 1.02 Å
H ×1 at 0.8016 0.0651 0.8750; neighbours 1 O at 0.97 Å
H ×1 at 0.9295 0.6607 0.2727; neighbours 1 O at 1.00 Å
H ×1 at 0.1458 0.8704 0.8257
H ×1 at 0.6639 0.3370 0.8835
S ×1 at 0.2553 0.4821 0.8229; neighbours 1 H at 1.36 Å, 2 N at 1.46–1.55 Å, 1 O at 1.64 Å
S ×1 at 0.2337 0.1963 0.4571; neighbours 2 O at 1.47–1.60 Å
S ×1 at 0.9125 0.0484 0.1110; neighbours 2 H at 1.34 Å
S ×1 at 0.0777 0.6824 0.5105; neighbours 1 H at 1.35 Å, 1 O at 1.50 Å, 1 N at 1.69 Å
N ×1 at 0.3061 0.6506 0.7461; neighbours 1 S at 1.46 Å, 1 K at 2.74 Å
N ×1 at 0.4122 0.0401 0.9532; neighbours 1 O at 1.22 Å, 1 N at 1.24 Å
N ×1 at 0.5126 0.9710 0.0400; neighbours 1 N at 1.24 Å, 1 O at 1.38 Å
N ×1 at 0.0803 0.4488 0.8961; neighbours 1 H at 1.02 Å, 1 S at 1.55 Å
N ×1 at 0.9013 0.7295 0.4338; neighbours 2 H at 1.02 Å, 1 S at 1.69 Å
N ×1 at 0.6023 0.4352 0.1752; neighbours 1 N at 1.23 Å, 1 O at 1.35 Å
N ×1 at 0.7350 0.4462 0.2194; neighbours 1 N at 1.23 Å, 1 O at 1.42 Å
O ×1 at 0.3735 0.3892 0.9513; neighbours 1 H at 0.98 Å, 1 S at 1.64 Å, 1 K at 2.90 Å
O ×1 at 0.2994 0.0093 0.2073; neighbours 1 H at 1.01 Å, 1 O at 1.44 Å
O ×1 at 0.8645 0.6845 0.7733; neighbours 2 H at 0.96–0.99 Å, 1 K at 2.64 Å
O ×1 at 0.5359 0.2844 0.2297; neighbours 1 H at 1.01 Å, 1 N at 1.35 Å
O ×1 at 0.7806 0.0098 0.8007; neighbours 1 H at 0.97 Å, 1 O at 1.45 Å, 1 K at 3.19 Å
O ×1 at 0.4636 0.9546 0.1875; neighbours 1 N at 1.38 Å, 1 O at 1.44 Å
O ×1 at 0.1893 0.3720 0.3492; neighbours 1 O at 1.50 Å, 1 S at 1.60 Å
O ×1 at 0.0893 0.0919 0.5053; neighbours 1 S at 1.47 Å
O ×1 at 0.6742 0.0572 0.4292; neighbours 2 H at 0.97 Å
O ×1 at 0.5266 0.7596 0.5073; neighbours 2 H at 0.96–0.99 Å, 1 K at 3.55 Å
O ×1 at 0.2036 0.7270 0.3805; neighbours 1 S at 1.50 Å
O ×1 at 0.9437 0.6248 0.1795; neighbours 1 H at 1.00 Å, 1 O at 1.42 Å
O ×1 at 0.1448 0.3533 0.2042; neighbours 1 H at 0.99 Å, 1 O at 1.50 Å
O ×1 at 0.4228 0.0699 0.8183; neighbours 1 N at 1.22 Å, 1 K at 3.32 Å
O ×1 at 0.8031 0.1427 0.6648; neighbours 1 H at 0.98 Å, 1 O at 1.45 Å
O ×1 at 0.7809 0.6127 0.1516; neighbours 1 N at 1.42 Å, 1 O at 1.42 Å, 1 K at 3.08 Å
Volume 631.4 Å³ per formula unit, formation energy -391 kcal/mol

### K3H2NS2O7
Space group P-1 (No. 2), 30 atoms in the conventional cell
Cell: a = 6.682 Å, b = 7.833 Å, c = 8.094 Å, α = 98.36 °, β = 91.27 °, γ = 103.30 °
K ×2 at 0.3155 0.9467 0.2409; neighbours 7 O at 2.69–3.06 Å, 2 N at 2.91–3.16 Å
K ×2 at 0.7972 0.6512 0.9338; neighbours 8 O at 2.65–3.03 Å, 1 N at 3.21 Å
K ×2 at 0.3317 0.3311 0.5757; neighbours 8 O at 2.63–2.95 Å
H ×2 at 0.0947 0.5493 0.3484; neighbours 1 O at 0.97 Å
H ×2 at 0.2286 0.7026 0.4756; neighbours 1 O at 0.97 Å
S ×2 at 0.1459 0.9403 0.7230; neighbours 3 O at 1.46 Å, 1 N at 1.60 Å
S ×2 at 0.3176 0.6944 0.8543; neighbours 3 O at 1.46 Å, 1 N at 1.60 Å
N ×2 at 0.2486 0.8783 0.8781; neighbours 2 S at 1.60 Å, 3 K at 2.91–3.21 Å
O ×2 at 0.9474 0.8170 0.6688; neighbours 1 S at 1.47 Å, 3 K at 2.63–2.87 Å
O ×2 at 0.1176 0.1169 0.7869; neighbours 1 S at 1.46 Å, 3 K at 2.65–2.82 Å
O ×2 at 0.2858 0.9489 0.5846; neighbours 1 S at 1.47 Å, 3 K at 2.79–2.95 Å
O ×2 at 0.1404 0.5425 0.8016; neighbours 1 S at 1.48 Å, 3 K at 2.81–2.87 Å
O ×2 at 0.4767 0.6934 0.7317; neighbours 1 S at 1.47 Å, 4 K at 2.77–2.87 Å
O ×2 at 0.4003 0.6841 0.0204; neighbours 1 S at 1.46 Å, 3 K at 2.69–2.82 Å
O ×2 at 0.2352 0.6021 0.3920; neighbours 2 H at 0.97 Å, 4 K at 2.82–3.06 Å
Volume 203.6 Å³ per formula unit, formation energy -565 kcal/mol

### K2HNS2O7
Space group P2_1/c (No. 14), 52 atoms in the conventional cell
Cell: a = 7.383 Å, b = 9.995 Å, c = 10.829 Å, β = 109.48 °
K ×4 at 0.6539 0.4032 0.1845; neighbours 8 O at 2.70–3.41 Å
K ×4 at 0.0430 0.2486 0.0143; neighbours 10 O at 2.68–3.25 Å
H ×4 at 0.3613 0.5585 0.4258; neighbours 1 N at 1.03 Å
S ×4 at 0.4398 0.2571 0.3729; neighbours 4 O at 1.44–1.63 Å
S ×4 at 0.0843 0.5452 0.2673; neighbours 3 O at 1.44 Å, 1 N at 1.70 Å
N ×4 at 0.3139 0.4946 0.3475; neighbours 1 H at 1.03 Å, 1 O at 1.44 Å, 1 S at 1.70 Å
O ×4 at 0.3012 0.3675 0.4066; neighbours 1 N at 1.44 Å, 1 S at 1.63 Å, 1 K at 2.80 Å
O ×4 at 0.6335 0.3080 0.4326; neighbours 1 S at 1.45 Å, 3 K at 2.90–3.41 Å
O ×4 at 0.3818 0.2461 0.2326; neighbours 1 S at 1.44 Å, 2 K at 2.73–2.81 Å
O ×4 at 0.3946 0.1433 0.4393; neighbours 1 S at 1.44 Å, 3 K at 2.71–3.16 Å
O ×4 at 0.9739 0.5173 0.3528; neighbours 1 S at 1.45 Å, 3 K at 2.71–3.13 Å
O ×4 at 0.0194 0.4708 0.1465; neighbours 1 S at 1.44 Å, 3 K at 2.68–3.25 Å
O ×4 at 0.1153 0.6864 0.2519; neighbours 1 S at 1.45 Å, 3 K at 2.70–3.18 Å
Volume 188.3 Å³ per formula unit, formation energy -448 kcal/mol

### K5H3N2S4O15
Space group P-1 (No. 2), 174 atoms in the conventional cell
Cell: a = 11.773 Å, b = 13.790 Å, c = 15.989 Å, α = 86.09 °, β = 77.05 °, γ = 73.52 °
K: neighbours 6 to 10 O at 2.58–3.52 Å
H: neighbours 1 O at 0.97–1.07 Å
S: neighbours 3 O at 1.44–1.46 Å, 1 N at 1.70–1.72 Å
N: neighbours 1 O at 1.41 Å, 2 S at 1.70–1.72 Å
O: neighbours 0 to 1 N at 1.41 Å, 1 to 4 K at 2.58–3.52 Å, 0 to 2 H at 0.97–1.07 Å, 0 to 1 S at 1.44–1.46 Å
Volume 404.3 Å³ per formula unit, formation energy -1008 kcal/mol

### K5Zn4Sn5H4NS17
Space group I-4m2 (No. 119), 72 atoms in the conventional cell
Cell: a = 13.781 Å, c = 9.336 Å
K ×8 at 0.7365 0.7635 0.2500; neighbours 8 S at 3.12–3.97 Å
K ×2 at 0.5000 0.0000 0.7500; neighbours 8 S at 3.37 Å
Zn ×8 at 0.0000 0.6393 0.6076; neighbours 4 S at 2.33 Å
Sn ×2 at 0.0000 0.0000 0.0000; neighbours 4 S at 2.40 Å
Sn ×8 at 0.0000 0.7246 0.9784; neighbours 4 S at 2.37–2.45 Å
H ×8 at 0.0000 0.9399 0.4356; neighbours 1 N at 1.02 Å
S ×8 at 0.0000 0.8589 0.1508; neighbours 2 Sn at 2.40–2.45 Å, 2 K at 3.97 Å
S ×8 at 0.0000 0.7837 0.7400; neighbours 1 Zn at 2.34 Å, 1 Sn at 2.37 Å, 2 K at 3.32 Å
S ×2 at 0.5000 0.0000 0.2500; neighbours 4 Zn at 2.34 Å
S ×16 at 0.3575 0.1376 0.5379; neighbours 1 Zn at 2.33 Å, 1 Sn at 2.37 Å, 3 K at 3.12–3.37 Å
N ×2 at 0.0000 0.0000 0.5000; neighbours 4 H at 1.02 Å
Volume 886.5 Å³ per formula unit, formation energy -710 kcal/mol